Crystal structure (computed, machine-learned potential, ±0.05 eV per atom)

Mg5Ge
Space group R32 (No. 155), 18 atoms in the conventional cell
Cell: a = 5.376 Å, c = 15.202 Å
Mg ×9 at 0.6598 0.0000 0.5000; neighbours 10 Mg at 3.07–3.17 Å, 2 Ge at 3.09 Å
Mg ×6 at 0.3333 0.6667 0.3334; neighbours 9 Mg at 3.09–3.13 Å, 3 Ge at 3.10 Å
Ge ×3 at 0.3333 0.6667 0.6667; neighbours 12 Mg at 3.09 Å
Volume 126.8 Å³ per formula unit, formation energy -0.05 eV per formula unit
Same arrangement of atoms: Mg5Au, Mg5In, Au5Sn


Crystal structures (±1.2 kcal/mol per atom)

MgGe5
Space group Cm (No. 8), 12 atoms in the conventional cell
Cell: a = 11.359 Å, b = 3.790 Å, c = 6.710 Å, β = 125.52 °
Mg ×2 at 0.9139 0.5000 0.3261
Ge ×2 at 0.4570 0.5000 0.9924
Ge ×2 at 0.2147 0.5000 0.9596
Ge ×2 at 0.8207 0.5000 0.6228
Ge ×2 at 0.1149 0.0000 0.6660
Ge ×2 at 0.6516 0.0000 0.2665
Volume 117.6 Å³ per formula unit, formation energy 24 kcal/mol

---

MgGe5
Space group Pm (No. 6), 6 atoms in the conventional cell
Cell: a = 5.286 Å, b = 2.750 Å, c = 7.915 Å, β = 90.06 °
Mg ×1 at 0.0020 0.0000 0.6076
Ge ×1 at 0.5023 0.5000 0.6146
Ge ×1 at 0.4995 0.5000 0.2833
Ge ×1 at 0.4983 0.5000 0.9470
Ge ×1 at 0.9983 0.5000 0.9421
Ge ×1 at 0.9996 0.5000 0.2721
Volume 115.1 Å³ per formula unit, formation energy 30 kcal/mol


### Mg3Y2Ge3O12
Space group I4_1/acd (No. 142), 160 atoms in the conventional cell, origin choice 2
Cell: a = 12.225 Å, c = 12.002 Å
Y ×16 at 0.7500 0.8710 0.0000; neighbours 8 O at 2.32–2.40 Å
Mg ×16 at 0.7500 0.2500 0.7500; neighbours 6 O at 2.01–2.09 Å
Mg ×8 at 0.0000 0.2500 0.6250; neighbours 8 O at 2.26–2.45 Å
Ge ×8 at 0.0000 0.2500 0.3750; neighbours 4 O at 1.76 Å
Ge ×16 at 0.2500 0.6236 0.5000; neighbours 4 O at 1.74–1.76 Å
O ×32 at 0.8047 0.2843 0.5958; neighbours 1 Ge at 1.74 Å, 2 Mg at 2.01–2.45 Å, 1 Y at 2.32 Å
O ×32 at 0.2196 0.4058 0.3071; neighbours 1 Ge at 1.76 Å, 1 Mg at 2.06 Å, 2 Y at 2.36–2.38 Å
O ×32 at 0.5917 0.1924 0.2219; neighbours 1 Ge at 1.76 Å, 2 Mg at 2.09–2.26 Å, 1 Y at 2.40 Å
Volume 224.2 Å³ per formula unit, formation energy -1349 kcal/mol

### MgGeP2
Space group I-42d (No. 122), 16 atoms in the conventional cell
Cell: a = 5.734 Å, c = 10.572 Å
Mg ×4 at 0.5000 0.5000 0.5000; neighbours 4 P at 2.52 Å
Ge ×4 at 0.5000 0.5000 0.0000; neighbours 4 P at 2.32 Å
P ×8 at 0.7795 0.7500 0.6250; neighbours 2 Ge at 2.32 Å, 2 Mg at 2.52 Å
Volume 86.9 Å³ per formula unit, formation energy -36 kcal/mol
Same arrangement of atoms: AlCrN2, AgGaTe2, ZnSiP2, AgGaS2

### MgPd2Ge
Space group Fm-3m (No. 225), 16 atoms in the conventional cell
Cell: a = 6.182 Å
Mg ×4 at 0.0000 0.0000 0.5000; neighbours 8 Pd at 2.68 Å, 6 Ge at 3.09 Å
Ge ×4 at 0.0000 0.0000 0.0000; neighbours 8 Pd at 2.68 Å, 6 Mg at 3.09 Å
Pd ×8 at 0.7500 0.2500 0.7500; neighbours 4 Mg at 2.68 Å, 4 Ge at 2.68 Å, 6 Pd at 3.09 Å
Volume 59.1 Å³ per formula unit, formation energy -57 kcal/mol
Same arrangement of atoms: Ti2TcNi, VFe2Ga, ScVRu2, VFeRu2

### MgPm2Ge
Space group Fm-3m (No. 225), 16 atoms in the conventional cell
Cell: a = 7.320 Å
Pm ×8 at 0.2500 0.7500 0.2500; neighbours 4 Ge at 3.17 Å, 4 Mg at 3.17 Å, 6 Pm at 3.66 Å
Mg ×4 at 0.0000 0.5000 0.0000; neighbours 8 Pm at 3.17 Å
Ge ×4 at 0.0000 0.0000 0.0000; neighbours 8 Pm at 3.17 Å
Volume 98.0 Å³ per formula unit, formation energy -40 kcal/mol
Same arrangement of atoms: LiGd2Ga, Pm2AgHg, Pm2CdPb, Ce2ZnIn

### MgTb6Ge2S14
Space group P3 (No. 143), 23 atoms in the conventional cell
Cell: a = 9.864 Å, c = 5.657 Å
Tb ×3 at 0.5369 0.5620 0.2533; neighbours 8 S at 2.75–3.13 Å
Tb ×3 at 0.7970 0.1063 0.7600; neighbours 8 S at 2.74–3.07 Å
Mg ×1 at 0.6667 0.3333 0.4850; neighbours 6 S at 2.56–2.58 Å
Ge ×1 at 0.3333 0.6667 0.8355; neighbours 4 S at 2.16–2.22 Å
Ge ×1 at 0.0000 0.0000 0.3439; neighbours 4 S at 2.17–2.21 Å
S ×1 at 0.3333 0.6667 0.4535; neighbours 1 Ge at 2.16 Å, 3 Tb at 2.91 Å
S ×1 at 0.0000 0.0000 0.9610; neighbours 1 Ge at 2.17 Å, 3 Tb at 2.92 Å
S ×3 at 0.4148 0.2415 0.2413; neighbours 1 Mg at 2.58 Å, 4 Tb at 2.75–3.07 Å
S ×3 at 0.9185 0.4273 0.7241; neighbours 1 Mg at 2.56 Å, 4 Tb at 2.74–3.13 Å
S ×3 at 0.1840 0.7514 0.9952; neighbours 1 Ge at 2.22 Å, 3 Tb at 2.78–2.93 Å
S ×3 at 0.1488 0.9144 0.5010; neighbours 1 Ge at 2.21 Å, 3 Tb at 2.79–2.96 Å
Volume 476.7 Å³ per formula unit, formation energy -985 kcal/mol
Same arrangement of atoms: ZnY6Ge2S14, Tm6MnGe2S14, Er6MnSi2S14, Nd6MnSi2S14

### Mg2GeSe4
Space group Pnma (No. 62), 28 atoms in the conventional cell
Cell: a = 13.370 Å, b = 7.775 Å, c = 6.295 Å
Mg ×4 at 0.2308 0.2500 0.4964; neighbours 6 Se at 2.66–2.76 Å
Mg ×4 at 0.0000 0.0000 0.0000; neighbours 6 Se at 2.68–2.73 Å
Ge ×4 at 0.9113 0.2500 0.5887; neighbours 4 Se at 2.32–2.36 Å
Se ×4 at 0.9071 0.2500 0.2204; neighbours 1 Ge at 2.32 Å, 3 Mg at 2.69–2.72 Å
Se ×8 at 0.8315 0.0147 0.7550; neighbours 1 Ge at 2.36 Å, 3 Mg at 2.73–2.76 Å
Se ×4 at 0.0712 0.2500 0.7481; neighbours 1 Ge at 2.36 Å, 3 Mg at 2.66–2.68 Å
Volume 163.6 Å³ per formula unit, formation energy -167 kcal/mol

### Mg4SiGe
Space group P4/mmm (No. 123), 6 atoms in the conventional cell
Cell: a = 4.485 Å, c = 6.341 Å
Mg ×4 at 0.0000 0.5000 0.7489; neighbours 2 Si at 2.74 Å, 2 Ge at 2.75 Å, 6 Mg at 3.16–3.18 Å
Si ×1 at 0.0000 0.0000 0.5000; neighbours 8 Mg at 2.74 Å
Ge ×1 at 0.5000 0.5000 0.0000; neighbours 8 Mg at 2.75 Å
Volume 127.5 Å³ per formula unit, formation energy -37 kcal/mol

### Mg6SiGe2
Space group Immm (No. 71), 18 atoms in the conventional cell
Cell: a = 4.488 Å, b = 6.347 Å, c = 13.463 Å
Mg ×4 at 0.0000 0.7513 0.5000; neighbours 2 Si at 2.74 Å, 2 Ge at 2.75 Å, 6 Mg at 3.16–3.19 Å
Mg ×8 at 0.5000 0.2493 0.6660; neighbours 1 Si at 2.74 Å, 3 Ge at 2.75 Å, 6 Mg at 3.16–3.19 Å
Si ×2 at 0.5000 0.0000 0.5000; neighbours 8 Mg at 2.74 Å
Ge ×4 at 0.0000 0.5000 0.6666; neighbours 8 Mg at 2.75 Å
Volume 191.7 Å³ per formula unit, formation energy -60 kcal/mol


Crystal structures (±0.05 eV/atom)

### MgSm2Ge2
Space group P4/mbm (No. 127), 10 atoms in the conventional cell
Cell: a = 7.328 Å, c = 4.298 Å
Sm ×4 at 0.3229 0.1771 0.5000; neighbours 6 Ge at 2.99–3.10 Å, 4 Mg at 3.45 Å, 7 Sm at 3.67–4.30 Å
Mg ×2 at 0.0000 0.0000 0.0000; neighbours 4 Ge at 2.91 Å, 8 Sm at 3.45 Å
Ge ×4 at 0.6223 0.1223 0.0000; neighbours 1 Ge at 2.54 Å, 2 Mg at 2.91 Å, 6 Sm at 2.99–3.10 Å
Volume 115.4 Å³ per formula unit, formation energy −0.863 eV/atom
Same arrangement of atoms: MgY2Ge2, Yb2SnGe2, LiY2Si2, Dy2CdGe2

---

### Mg7Sm4Ge6
Space group C2/m (No. 12), 34 atoms in the conventional cell
Cell: a = 16.417 Å, b = 4.371 Å, c = 12.349 Å, β = 122.05 °
Sm ×4 at 0.2331 0.5000 0.1128; neighbours 6 Ge at 3.06–3.85 Å, 7 Mg at 3.29–3.44 Å, 5 Sm at 3.81–4.37 Å
Sm ×4 at 0.1298 0.5000 0.3387; neighbours 6 Ge at 3.04–3.35 Å, 8 Mg at 3.46–3.67 Å, 5 Sm at 3.96–4.42 Å
Mg ×4 at 0.9600 0.0000 0.3614; neighbours 4 Ge at 2.66–2.86 Å, 4 Mg at 2.94–3.22 Å, 3 Sm at 3.34–3.67 Å
Mg ×4 at 0.9376 0.0000 0.1039; neighbours 4 Ge at 2.70–2.78 Å, 3 Mg at 2.98–3.00 Å, 5 Sm at 3.42–3.66 Å
Mg ×4 at 0.3104 0.0000 0.3468; neighbours 4 Ge at 2.59–2.89 Å, 2 Mg at 3.22 Å, 5 Sm at 3.29–3.64 Å
Mg ×2 at 0.0000 0.5000 0.0000; neighbours 4 Ge at 2.88 Å, 4 Mg at 2.98 Å, 4 Sm at 3.31–3.55 Å
Ge ×4 at 0.8788 0.0000 0.8473; neighbours 5 Mg at 2.74–2.88 Å, 4 Sm at 3.06–3.12 Å
Ge ×4 at 0.3504 0.5000 0.4783; neighbours 4 Mg at 2.59–2.84 Å, 4 Sm at 3.04–3.85 Å
Ge ×4 at 0.8892 0.5000 0.1859; neighbours 5 Mg at 2.70–2.89 Å, 4 Sm at 3.11–3.35 Å
Volume 375.5 Å³ per formula unit, formation energy −0.630 eV/atom

---

### Mg4SnGe
Space group F-43m (No. 216), 24 atoms in the conventional cell
Cell: a = 8.113 Å
Mg ×16 at 0.6252 0.6252 0.8748; neighbours 6 Mg at 2.86 Å, 3 Sn at 3.36 Å
Sn ×4 at 0.7500 0.2500 0.7500; neighbours 12 Mg at 3.36 Å
Ge ×4 at 0.0000 0.5000 0.0000
Volume 133.5 Å³ per formula unit, formation energy 0.133 eV/atom

---

### SrMgGe
Space group Pnma (No. 62), 12 atoms in the conventional cell
Cell: a = 7.794 Å, b = 4.592 Å, c = 8.520 Å
Sr ×4 at 0.5150 0.2500 0.6843; neighbours 5 Ge at 3.24–3.31 Å, 6 Mg at 3.38–3.66 Å, 6 Sr at 3.90–4.59 Å
Mg ×4 at 0.8563 0.7500 0.5637; neighbours 4 Ge at 2.79–2.98 Å, 6 Sr at 3.38–3.66 Å, 2 Mg at 3.39 Å
Ge ×4 at 0.7205 0.7500 0.8908; neighbours 4 Mg at 2.79–2.98 Å, 5 Sr at 3.24–3.31 Å
Volume 76.2 Å³ per formula unit, formation energy −0.612 eV/atom

---

### Mg3Tb7Ge8
Space group P2_1 (No. 4), 36 atoms in the conventional cell
Cell: a = 7.699 Å, b = 7.100 Å, c = 14.488 Å, β = 90.07 °
Tb ×2 at 0.0679 0.9932 0.6530; neighbours 7 Ge at 2.96–3.27 Å, 4 Mg at 3.41–4.08 Å, 7 Tb at 3.62–4.42 Å
Tb ×2 at 0.4326 0.0099 0.1572; neighbours 7 Ge at 2.95–3.31 Å, 3 Mg at 3.44–3.85 Å, 8 Tb at 3.62–4.58 Å
Tb ×2 at 0.4336 0.0067 0.8411; neighbours 7 Ge at 2.96–3.26 Å, 3 Mg at 3.46–3.54 Å, 8 Tb at 3.67–4.58 Å
Tb ×2 at 0.0677 0.9920 0.3479; neighbours 7 Ge at 2.98–3.27 Å, 3 Mg at 3.44–3.66 Å, 8 Tb at 3.62–4.42 Å
Tb ×2 at 0.9280 0.1713 0.1257; neighbours 6 Ge at 2.84–3.05 Å, 2 Mg at 3.34–3.43 Å, 8 Tb at 3.62–4.08 Å
Tb ×2 at 0.9261 0.1693 0.8749; neighbours 6 Ge at 2.84–3.04 Å, 2 Mg at 3.34–3.42 Å, 8 Tb at 3.62–4.10 Å
Tb ×2 at 0.5702 0.8317 0.3800; neighbours 6 Ge at 2.82–3.02 Å, 5 Mg at 3.28–3.76 Å, 5 Tb at 3.62–4.06 Å
Mg ×2 at 0.2355 0.6587 0.4982; neighbours 5 Ge at 2.76–3.09 Å, 6 Tb at 3.28–3.51 Å, 2 Mg at 3.33–3.39 Å
Mg ×2 at 0.2703 0.3392 0.9988; neighbours 5 Ge at 2.71–3.20 Å, 8 Tb at 3.34–3.52 Å
Mg ×2 at 0.5719 0.8245 0.6260; neighbours 6 Ge at 2.75–3.06 Å, 2 Mg at 3.33–3.39 Å, 8 Tb at 3.54–4.08 Å
Ge ×2 at 0.8888 0.7873 0.5001; neighbours 1 Ge at 2.57 Å, 3 Mg at 2.80–3.06 Å, 5 Tb at 2.98–3.06 Å
Ge ×2 at 0.6123 0.2133 0.9999; neighbours 1 Ge at 2.56 Å, 2 Mg at 2.78–2.81 Å, 6 Tb at 3.03–3.13 Å
Ge ×2 at 0.3446 0.0283 0.4995; neighbours 1 Ge at 2.57 Å, 3 Mg at 2.76–2.92 Å, 4 Tb at 2.82–3.09 Å
Ge ×2 at 0.1610 0.9771 0.9999; neighbours 1 Ge at 2.56 Å, 1 Mg at 2.71 Å, 6 Tb at 2.90–3.12 Å
Ge ×2 at 0.7820 0.8315 0.7825; neighbours 1 Ge at 2.63 Å, 2 Mg at 2.78–3.20 Å, 6 Tb at 2.84–3.27 Å
Ge ×2 at 0.7146 0.1702 0.2900; neighbours 1 Ge at 2.68 Å, 2 Mg at 2.75–3.09 Å, 6 Tb at 2.89–3.26 Å
Ge ×2 at 0.7152 0.1642 0.7109; neighbours 1 Ge at 2.63 Å, 6 Tb at 2.82–3.31 Å, 2 Mg at 2.92–3.05 Å
Ge ×2 at 0.7828 0.8316 0.2161; neighbours 1 Ge at 2.68 Å, 7 Tb at 2.84–3.27 Å, 1 Mg at 3.14 Å
Volume 396.0 Å³ per formula unit, formation energy −0.835 eV/atom

---

### MgTb2Ge2
Space group P4/mbm (No. 127), 10 atoms in the conventional cell
Cell: a = 7.238 Å, c = 4.225 Å
Tb ×4 at 0.6768 0.1768 0.5000; neighbours 6 Ge at 2.94–3.05 Å, 4 Mg at 3.40 Å, 7 Tb at 3.62–4.22 Å
Mg ×2 at 0.0000 0.0000 0.0000; neighbours 4 Ge at 2.87 Å, 8 Tb at 3.40 Å
Ge ×4 at 0.8768 0.3768 0.0000; neighbours 1 Ge at 2.52 Å, 2 Mg at 2.87 Å, 6 Tb at 2.94–3.05 Å
Volume 110.7 Å³ per formula unit, formation energy −0.870 eV/atom
Same arrangement of atoms: Pr2ScSi2, Dy2AlGe2, Sm2ScSi2, MgY2Ge2

---

### MgTb4Ge4
Space group Pnma (No. 62), 36 atoms in the conventional cell
Cell: a = 7.160 Å, b = 14.665 Å, c = 7.695 Å
Tb ×8 at 0.3299 0.3733 0.6779; neighbours 6 Ge at 2.84–3.04 Å, 2 Mg at 3.35–3.42 Å, 8 Tb at 3.62–4.08 Å
Tb ×8 at 0.0099 0.9057 0.6823; neighbours 7 Ge at 2.97–3.31 Å, 2 Mg at 3.46–3.51 Å, 9 Tb at 3.65–4.57 Å
Mg ×4 at 0.1607 0.2500 0.0202; neighbours 5 Ge at 2.73–3.17 Å, 8 Tb at 3.35–3.51 Å
Ge ×4 at 0.2861 0.2500 0.3624; neighbours 1 Ge at 2.56 Å, 2 Mg at 2.78–2.83 Å, 6 Tb at 3.04–3.13 Å
Ge ×4 at 0.0235 0.2500 0.5889; neighbours 1 Ge at 2.56 Å, 1 Mg at 2.73 Å, 6 Tb at 2.90–3.10 Å
Ge ×8 at 0.1677 0.4643 0.9663; neighbours 1 Ge at 2.67 Å, 7 Tb at 2.84–3.31 Å, 1 Mg at 3.17 Å
Volume 202.0 Å³ per formula unit, formation energy −0.913 eV/atom

---

### Mg3Tm7Ge8
Space group P2_1 (No. 4), 36 atoms in the conventional cell
Cell: a = 7.578 Å, b = 6.997 Å, c = 14.292 Å, β = 90.03 °
Tm ×2 at 0.4334 0.4955 0.8457; neighbours 7 Ge at 2.91–3.18 Å, 4 Mg at 3.38–4.05 Å, 7 Tm at 3.54–4.39 Å
Tm ×2 at 0.0673 0.5067 0.3429; neighbours 7 Ge at 2.90–3.20 Å, 3 Mg at 3.41–3.82 Å, 8 Tm at 3.56–4.51 Å
Tm ×2 at 0.0664 0.5042 0.6586; neighbours 7 Ge at 2.91–3.18 Å, 3 Mg at 3.42–3.49 Å, 8 Tm at 3.62–4.51 Å
Tm ×2 at 0.4326 0.4948 0.1532; neighbours 7 Ge at 2.93–3.20 Å, 3 Mg at 3.41–3.59 Å, 8 Tm at 3.55–4.39 Å
Tm ×2 at 0.5741 0.6699 0.3739; neighbours 6 Ge at 2.78–3.00 Å, 2 Mg at 3.27–3.36 Å, 8 Tm at 3.55–4.03 Å
Tm ×2 at 0.5752 0.6679 0.6251; neighbours 6 Ge at 2.79–2.99 Å, 2 Mg at 3.27–3.35 Å, 8 Tm at 3.54–4.05 Å
Tm ×2 at 0.9278 0.3334 0.1211; neighbours 6 Ge at 2.78–2.98 Å, 5 Mg at 3.22–3.72 Å, 5 Tm at 3.56–4.01 Å
Mg ×2 at 0.2615 0.1602 0.0020; neighbours 5 Ge at 2.71–3.06 Å, 6 Tm at 3.22–3.49 Å, 2 Mg at 3.26–3.34 Å
Mg ×2 at 0.2339 0.8378 0.5008; neighbours 5 Ge at 2.67–3.12 Å, 8 Tm at 3.27–3.49 Å
Mg ×2 at 0.9257 0.3268 0.8739; neighbours 6 Ge at 2.72–3.01 Å, 2 Mg at 3.26–3.34 Å, 8 Tm at 3.49–4.05 Å
Ge ×2 at 0.6094 0.2898 0.0001; neighbours 1 Ge at 2.56 Å, 3 Mg at 2.77–3.01 Å, 5 Tm at 2.94–3.03 Å
Ge ×2 at 0.8887 0.7100 0.5000; neighbours 1 Ge at 2.56 Å, 2 Mg at 2.76 Å, 6 Tm at 2.98–3.08 Å
Ge ×2 at 0.7173 0.3282 0.7159; neighbours 1 Ge at 2.66 Å, 2 Mg at 2.75–3.12 Å, 6 Tm at 2.78–3.20 Å
Ge ×2 at 0.7862 0.6732 0.2103; neighbours 1 Ge at 2.70 Å, 2 Mg at 2.72–3.06 Å, 6 Tm at 2.84–3.18 Å
Ge ×2 at 0.7857 0.6706 0.7878; neighbours 1 Ge at 2.66 Å, 6 Tm at 2.78–3.20 Å, 2 Mg at 2.90–3.03 Å
Ge ×2 at 0.7161 0.3270 0.2847; neighbours 1 Ge at 2.70 Å, 7 Tm at 2.79–3.18 Å, 1 Mg at 3.09 Å
Ge ×2 at 0.1532 0.5293 0.9998; neighbours 1 Ge at 2.56 Å, 3 Mg at 2.71–2.87 Å, 4 Tm at 2.79–3.07 Å
Ge ×2 at 0.3442 0.4748 0.4999; neighbours 1 Ge at 2.56 Å, 1 Mg at 2.67 Å, 6 Tm at 2.84–3.10 Å
Volume 378.9 Å³ per formula unit, formation energy −0.812 eV/atom